Crystal structures (computed, ±0.7 kcal/mol per atom)

LiTl6C2O6F2
Space group P1 (No. 1), 17 atoms in the conventional cell
Cell: a = 6.258 Å, b = 7.226 Å, c = 7.734 Å, α = 65.58 °, β = 80.36 °, γ = 86.47 °
Li ×1 at 0.9808 0.9646 0.9661; neighbours 3 O at 1.82–1.93 Å
Tl ×1 at 0.7165 0.5770 0.6049; neighbours 3 O at 2.73 Å
Tl ×1 at 0.2732 0.9063 0.3171; neighbours 2 F at 2.45–2.47 Å, 2 O at 2.58–3.12 Å
Tl ×1 at 0.1699 0.3770 0.4415; neighbours 2 F at 2.49–2.60 Å, 2 O at 2.71–2.73 Å
Tl ×1 at 0.6638 0.0409 0.6752; neighbours 2 F at 2.44–2.47 Å, 2 O at 3.09–3.12 Å
Tl ×1 at 0.7630 0.2739 0.1318; neighbours 2 F at 2.52 Å, 3 O at 2.55–3.06 Å
Tl ×1 at 0.3307 0.6323 0.9578; neighbours 3 O at 2.59–2.81 Å
C ×1 at 0.7925 0.6836 0.1680; neighbours 3 O at 1.28–1.30 Å
C ×1 at 0.2579 0.2873 0.8547; neighbours 3 O at 1.29 Å
O ×1 at 0.8819 0.7039 0.9971; neighbours 1 C at 1.30 Å, 1 Li at 1.93 Å, 3 Tl at 2.81–3.12 Å
O ×1 at 0.8318 0.8220 0.2240; neighbours 1 C at 1.29 Å, 1 Li at 1.93 Å, 3 Tl at 2.73–3.12 Å
O ×1 at 0.6707 0.5309 0.2792; neighbours 1 C at 1.28 Å, 2 Tl at 2.55–2.74 Å
O ×1 at 0.2882 0.2532 0.0257; neighbours 1 C at 1.29 Å, 2 Tl at 2.58 Å
O ×1 at 0.1978 0.1436 0.8151; neighbours 1 C at 1.29 Å, 1 Li at 1.82 Å, 2 Tl at 2.71–3.09 Å
O ×1 at 0.2869 0.4686 0.7214; neighbours 1 C at 1.29 Å, 3 Tl at 2.61–2.74 Å
F ×1 at 0.9672 0.0908 0.4107; neighbours 4 Tl at 2.45–2.60 Å
F ×1 at 0.4584 0.1357 0.4096; neighbours 4 Tl at 2.44–2.52 Å
Volume 313.9 Å³ per formula unit, formation energy -504 kcal/mol

---

LiVCO3F2
Space group P2_1/c (No. 14), 32 atoms in the conventional cell
Cell: a = 6.686 Å, b = 5.641 Å, c = 9.408 Å, β = 118.15 °
Li ×4 at 0.5629 0.2439 0.2728; neighbours 3 F at 1.98–2.04 Å, 2 O at 2.00–2.15 Å
V ×4 at 0.8545 0.9737 0.6016; neighbours 3 F at 1.94–2.05 Å, 4 O at 2.03–2.09 Å
C ×4 at 0.7836 0.5360 0.5538; neighbours 3 O at 1.25–1.32 Å
O ×4 at 0.3464 0.1948 0.0392; neighbours 1 C at 1.27 Å, 1 Li at 2.00 Å, 1 V at 2.09 Å
O ×4 at 0.7519 0.3191 0.5259; neighbours 1 C at 1.25 Å, 1 V at 2.08 Å, 1 Li at 2.15 Å
O ×4 at 0.0422 0.1279 0.8199; neighbours 1 C at 1.32 Å, 2 V at 2.03–2.09 Å
F ×4 at 0.1711 0.5135 0.1230; neighbours 2 V at 2.03–2.05 Å, 1 Li at 2.04 Å
F ×4 at 0.3654 0.0316 0.3188; neighbours 1 V at 1.94 Å, 2 Li at 1.98–2.00 Å
Volume 78.2 Å³ per formula unit, formation energy -437 kcal/mol

---

MgC2S2O2F2
Space group P-1 (No. 2), 9 atoms in the conventional cell
Cell: a = 4.405 Å, b = 4.700 Å, c = 6.965 Å, α = 100.61 °, β = 97.23 °, γ = 116.58 °
Mg ×1 at 0.0000 0.0000 0.0000; neighbours 2 O at 1.90 Å
C ×2 at 0.8340 0.4130 0.4474; neighbours 1 F at 1.33 Å, 1 C at 1.34 Å, 1 S at 1.76 Å
S ×2 at 0.7095 0.3512 0.1869; neighbours 1 O at 1.56 Å, 1 C at 1.76 Å
O ×2 at 0.8400 0.7095 0.1649; neighbours 1 S at 1.56 Å, 1 Mg at 1.90 Å
F ×2 at 0.5850 0.2953 0.5464; neighbours 1 C at 1.33 Å
Volume 123.1 Å³ per formula unit, formation energy -191 kcal/mol

---

Tl6MgC2O6F2
Space group P1 (No. 1), 17 atoms in the conventional cell
Cell: a = 6.135 Å, b = 7.309 Å, c = 7.669 Å, α = 105.64 °, β = 96.65 °, γ = 93.29 °
Mg ×1 at 0.2817 0.5846 0.3019; neighbours 2 F at 1.85 Å, 2 O at 2.01–2.04 Å
Tl ×1 at 0.8175 0.8749 0.5327; neighbours 3 O at 2.61–2.99 Å
Tl ×1 at 0.2785 0.7628 0.7967; neighbours 2 O at 2.60–2.84 Å
Tl ×1 at 0.2413 0.2834 0.5904; neighbours 3 O at 2.69–3.05 Å, 2 F at 2.72–2.98 Å
Tl ×1 at 0.7364 0.2092 0.2519; neighbours 2 F at 2.46–2.65 Å, 3 O at 2.62–3.04 Å
Tl ×1 at 0.7364 0.5744 0.8160; neighbours 3 O at 2.55–3.12 Å
Tl ×1 at 0.1466 0.1719 0.9719; neighbours 3 O at 2.60–3.02 Å
C ×1 at 0.6418 0.1686 0.8289; neighbours 3 O at 1.28 Å
C ×1 at 0.3053 0.9021 0.2736; neighbours 3 O at 1.27–1.30 Å
O ×1 at 0.5707 0.2956 0.9570; neighbours 1 C at 1.29 Å, 3 Tl at 2.62–2.75 Å
O ×1 at 0.6753 0.0026 0.8466; neighbours 1 C at 1.28 Å, 5 Tl at 2.61–3.12 Å
O ×1 at 0.6835 0.2125 0.6825; neighbours 1 C at 1.30 Å, 3 Tl at 2.55–2.84 Å
O ×1 at 0.2820 0.7520 0.1332; neighbours 1 C at 1.30 Å, 1 Mg at 2.01 Å, 1 Tl at 2.60 Å
O ×1 at 0.3030 0.0706 0.2578; neighbours 1 C at 1.27 Å, 3 Tl at 2.60–2.80 Å
O ×1 at 0.3315 0.8689 0.4317; neighbours 1 C at 1.29 Å, 1 Mg at 2.04 Å, 2 Tl at 2.99–3.05 Å
F ×1 at 0.0410 0.5004 0.3926; neighbours 1 Mg at 1.85 Å, 2 Tl at 2.65–2.72 Å
F ×1 at 0.5210 0.4737 0.3845; neighbours 1 Mg at 1.85 Å, 2 Tl at 2.46–2.98 Å
Volume 327.5 Å³ per formula unit, formation energy -523 kcal/mol

---

MnC6NS2O5F6
Space group Pnma (No. 62), 84 atoms in the conventional cell
Cell: a = 11.570 Å, b = 10.001 Å, c = 10.294 Å
Mn ×4 at 0.6462 0.2500 0.9428; neighbours 5 C at 1.83–1.89 Å, 1 S at 2.38 Å
C ×8 at 0.6945 0.3849 0.0594; neighbours 1 O at 1.13 Å, 1 Mn at 1.89 Å
C ×8 at 0.4129 0.8822 0.1670; neighbours 1 O at 1.13 Å, 1 Mn at 1.87 Å
C ×4 at 0.2840 0.2500 0.6445; neighbours 1 O at 1.14 Å, 1 Mn at 1.83 Å
C ×4 at 0.4776 0.2500 0.2049; neighbours 1 N at 1.27 Å, 1 F at 1.34 Å, 1 S at 1.71 Å
S ×4 at 0.4081 0.7500 0.5760; neighbours 5 F at 1.57–1.59 Å, 1 N at 1.67 Å
S ×4 at 0.0408 0.7500 0.5397; neighbours 1 C at 1.71 Å, 1 Mn at 2.38 Å
N ×4 at 0.5746 0.2500 0.2633; neighbours 1 C at 1.27 Å, 1 S at 1.67 Å
O ×4 at 0.3680 0.2500 0.7025; neighbours 1 C at 1.14 Å
O ×8 at 0.0497 0.0379 0.7329; neighbours 1 C at 1.13 Å
O ×8 at 0.7223 0.4693 0.1257; neighbours 1 C at 1.13 Å
F ×8 at 0.5017 0.8618 0.5483; neighbours 1 S at 1.58 Å
F ×8 at 0.3130 0.8617 0.5900; neighbours 1 S at 1.57 Å
F ×4 at 0.3816 0.7500 0.4243; neighbours 1 S at 1.59 Å
F ×4 at 0.6235 0.7500 0.7325; neighbours 1 C at 1.34 Å
Volume 297.8 Å³ per formula unit, formation energy -485 kcal/mol

---

MnC5O4F2
Space group P2_1/c (No. 14), 48 atoms in the conventional cell
Cell: a = 7.798 Å, b = 10.431 Å, c = 11.232 Å, β = 133.60 °
Mn ×4 at 0.1452 0.4097 0.1073; neighbours 6 C at 1.84–2.05 Å, 1 Mn at 2.64 Å
C ×4 at 0.9842 0.9144 0.3015; neighbours 1 O at 1.14 Å, 1 Mn at 1.87 Å
C ×4 at 0.4410 0.0791 0.8170; neighbours 1 O at 1.14 Å, 1 Mn at 1.84 Å
C ×4 at 0.1840 0.8952 0.6222; neighbours 2 F at 1.35 Å, 2 Mn at 2.03 Å
C ×4 at 0.2876 0.1113 0.5267; neighbours 1 O at 1.14 Å, 1 Mn at 1.87 Å
C ×4 at 0.8726 0.7667 0.8946; neighbours 1 O at 1.14 Å, 1 Mn at 1.84 Å
O ×4 at 0.6202 0.8668 0.5170; neighbours 1 C at 1.14 Å
O ×4 at 0.0551 0.5892 0.7408; neighbours 1 C at 1.14 Å
O ×4 at 0.3777 0.5679 0.5529; neighbours 1 C at 1.14 Å
O ×4 at 0.8851 0.8755 0.8983; neighbours 1 C at 1.14 Å
F ×4 at 0.2101 0.6665 0.2399; neighbours 1 C at 1.35 Å
F ×4 at 0.6401 0.3461 0.8623; neighbours 1 C at 1.36 Å
Volume 165.4 Å³ per formula unit, formation energy -249 kcal/mol

---

Mn2C12P2SO8F12
Space group Pna2_1 (No. 33), 148 atoms in the conventional cell
Cell: a = 20.677 Å, b = 8.444 Å, c = 11.932 Å
Mn ×4 at 0.9056 0.7242 0.0239; neighbours 4 C at 1.84–1.88 Å, 2 P at 2.28–2.36 Å
Mn ×4 at 0.1586 0.2343 0.8496; neighbours 4 C at 1.82–1.87 Å, 1 P at 2.33 Å, 1 S at 2.39 Å
P ×4 at 0.4782 0.7429 0.1652; neighbours 2 C at 1.90 Å, 1 S at 2.02 Å, 1 Mn at 2.28 Å
P ×4 at 0.8231 0.7685 0.1565; neighbours 2 C at 1.89 Å, 2 Mn at 2.33–2.36 Å
C ×4 at 0.2777 0.5454 0.1162; neighbours 3 F at 1.33 Å, 1 P at 1.89 Å
C ×4 at 0.3320 0.9543 0.3449; neighbours 1 O at 1.14 Å, 1 Mn at 1.87 Å
C ×4 at 0.4706 0.8105 0.9213; neighbours 1 O at 1.14 Å, 1 Mn at 1.84 Å
C ×4 at 0.1546 0.3016 0.4106; neighbours 1 O at 1.14 Å, 1 Mn at 1.85 Å
C ×4 at 0.8544 0.7575 0.5019; neighbours 1 O at 1.14 Å, 1 Mn at 1.84 Å
C ×4 at 0.2473 0.3697 0.6243; neighbours 3 F at 1.33 Å, 1 P at 1.90 Å
C ×4 at 0.2436 0.1971 0.8782; neighbours 1 O at 1.14 Å, 1 Mn at 1.82 Å
C ×4 at 0.8630 0.9809 0.3532; neighbours 1 O at 1.13 Å, 1 Mn at 1.87 Å
C ×4 at 0.5538 0.8694 0.1512; neighbours 3 F at 1.33 Å, 1 P at 1.90 Å
C ×4 at 0.9040 0.5080 0.0600; neighbours 1 O at 1.13 Å, 1 Mn at 1.88 Å
C ×4 at 0.5207 0.5441 0.1592; neighbours 3 F at 1.33 Å, 1 P at 1.90 Å
C ×4 at 0.5926 0.4395 0.4888; neighbours 1 O at 1.13 Å, 1 Mn at 1.87 Å
S ×4 at 0.9550 0.7224 0.3275; neighbours 1 P at 2.02 Å, 1 Mn at 2.39 Å
O ×4 at 0.8277 0.4117 0.3425; neighbours 1 C at 1.14 Å
O ×4 at 0.7963 0.3281 0.9015; neighbours 1 C at 1.14 Å
O ×4 at 0.0955 0.6229 0.5813; neighbours 1 C at 1.13 Å
O ×4 at 0.5917 0.5688 0.4628; neighbours 1 C at 1.13 Å
O ×4 at 0.1207 0.8914 0.8612; neighbours 1 C at 1.13 Å
O ×4 at 0.6896 0.1868 0.3376; neighbours 1 C at 1.14 Å
O ×4 at 0.3595 0.7456 0.5971; neighbours 1 C at 1.14 Å
O ×4 at 0.5091 0.8313 0.8547; neighbours 1 C at 1.14 Å
F ×4 at 0.0366 0.4813 0.1287; neighbours 1 C at 1.34 Å
F ×4 at 0.2739 0.0196 0.1202; neighbours 1 C at 1.34 Å
F ×4 at 0.4285 0.4661 0.7274; neighbours 1 C at 1.33 Å
F ×4 at 0.2306 0.0304 0.5051; neighbours 1 C at 1.34 Å
F ×4 at 0.9105 0.3712 0.7437; neighbours 1 C at 1.33 Å
F ×4 at 0.3106 0.4175 0.1498; neighbours 1 C at 1.34 Å
F ×4 at 0.4787 0.4312 0.1882; neighbours 1 C at 1.34 Å
F ×4 at 0.2940 0.3655 0.7015; neighbours 1 C at 1.33 Å
F ×4 at 0.2810 0.0387 0.6625; neighbours 1 C at 1.33 Å
F ×4 at 0.4089 0.1807 0.5668; neighbours 1 C at 1.34 Å
F ×4 at 0.2245 0.8389 0.0256; neighbours 1 C at 1.34 Å
F ×4 at 0.9587 0.0118 0.5552; neighbours 1 C at 1.34 Å
Volume 520.8 Å³ per formula unit, formation energy -1003 kcal/mol

---

Mn2C11PSO8F9
Space group P2_1/c (No. 14), 128 atoms in the conventional cell
Cell: a = 15.044 Å, b = 9.085 Å, c = 14.133 Å, β = 107.04 °
Mn ×4 at 0.3230 0.2698 0.2584; neighbours 4 C at 1.83–1.87 Å, 1 P at 2.30 Å, 1 S at 2.39 Å
Mn ×4 at 0.8590 0.0114 0.7893; neighbours 4 C at 1.82–1.88 Å, 1 P at 2.31 Å, 1 S at 2.40 Å
P ×4 at 0.2918 0.0368 0.3044; neighbours 2 C at 1.88 Å, 2 Mn at 2.30 Å
C ×4 at 0.7317 0.8566 0.1523; neighbours 1 O at 1.14 Å, 1 Mn at 1.87 Å
C ×4 at 0.0208 0.9787 0.1289; neighbours 1 O at 1.14 Å, 1 Mn at 1.84 Å
C ×4 at 0.3814 0.1941 0.1691; neighbours 1 O at 1.14 Å, 1 Mn at 1.87 Å
C ×4 at 0.3307 0.4535 0.2062; neighbours 1 O at 1.14 Å, 1 Mn at 1.84 Å
C ×4 at 0.6187 0.1014 0.7074; neighbours 3 F at 1.34 Å, 1 P at 1.88 Å
C ×4 at 0.3121 0.4919 0.9408; neighbours 3 F at 1.33 Å, 1 P at 1.88 Å
C ×4 at 0.9063 0.6505 0.8663; neighbours 3 F at 1.33 Å, 1 S at 1.80 Å
C ×4 at 0.5652 0.7837 0.1456; neighbours 1 O at 1.14 Å, 1 Mn at 1.83 Å
C ×4 at 0.0977 0.4151 0.8050; neighbours 1 O at 1.14 Å, 1 Mn at 1.86 Å
C ×4 at 0.1322 0.8131 0.2695; neighbours 1 O at 1.14 Å, 1 Mn at 1.82 Å
C ×4 at 0.8231 0.1136 0.8875; neighbours 1 O at 1.13 Å, 1 Mn at 1.88 Å
S ×4 at 0.1792 0.2089 0.1379; neighbours 1 C at 1.80 Å, 2 Mn at 2.39 Å
O ×4 at 0.8738 0.2982 0.6952; neighbours 1 C at 1.14 Å
O ×4 at 0.4182 0.3464 0.6143; neighbours 1 C at 1.14 Å
O ×4 at 0.4967 0.7081 0.5840; neighbours 1 C at 1.14 Å
O ×4 at 0.1924 0.6795 0.5510; neighbours 1 C at 1.13 Å
O ×4 at 0.6634 0.4335 0.8263; neighbours 1 C at 1.14 Å
O ×4 at 0.0674 0.1370 0.3620; neighbours 1 C at 1.14 Å
O ×4 at 0.2412 0.4167 0.4041; neighbours 1 C at 1.14 Å
O ×4 at 0.9467 0.5315 0.5781; neighbours 1 C at 1.14 Å
F ×4 at 0.2799 0.6212 0.9608; neighbours 1 C at 1.33 Å
F ×4 at 0.5315 0.4474 0.1687; neighbours 1 C at 1.34 Å
F ×4 at 0.2674 0.3870 0.9763; neighbours 1 C at 1.35 Å
F ×4 at 0.1199 0.4768 0.1030; neighbours 1 C at 1.33 Å
F ×4 at 0.0120 0.1883 0.5705; neighbours 1 C at 1.34 Å
F ×4 at 0.5981 0.9837 0.5078; neighbours 1 C at 1.33 Å
F ×4 at 0.9218 0.8763 0.2790; neighbours 1 C at 1.34 Å
F ×4 at 0.3749 0.7697 0.3356; neighbours 1 C at 1.34 Å
F ×4 at 0.3706 0.8729 0.1967; neighbours 1 C at 1.34 Å
Volume 461.7 Å³ per formula unit, formation energy -838 kcal/mol